Crystal structure (computed, ±0.03 eV/atom)

### MgMn6O8F4
Space group P1 (No. 1), 19 atoms in the conventional cell
Cell: a = 5.005 Å, b = 5.089 Å, c = 8.661 Å, α = 85.62 °, β = 88.73 °, γ = 80.41 °
Mg ×1 at 0.0134 0.4526 0.9970
Mn ×1 at 0.9119 0.9630 0.9941
Mn ×1 at 0.0606 0.0648 0.6780
Mn ×1 at 0.8483 0.9880 0.3580
Mn ×1 at 0.5267 0.4947 0.1847
Mn ×1 at 0.5038 0.5257 0.8270
Mn ×1 at 0.5311 0.4899 0.5044
O ×1 at 0.8626 0.2472 0.8398
O ×1 at 0.8561 0.2632 0.5196
O ×1 at 0.8597 0.1960 0.1472
O ×1 at 0.3725 0.3341 0.6793
O ×1 at 0.4217 0.2986 0.3587
O ×1 at 0.6505 0.6844 0.9967
O ×1 at 0.6335 0.6972 0.3336
O ×1 at 0.1442 0.7719 0.8420
F ×1 at 0.3748 0.2823 0.0179
F ×1 at 0.6546 0.7305 0.6446
F ×1 at 0.1789 0.8183 0.5155
F ×1 at 0.1090 0.6976 0.1476
Volume 216.8 Å³ per formula unit, formation energy -2.221 eV/atom

---

Crystal structures

### MgMn6O8F4
Space group P1 (No. 1), 19 atoms in the conventional cell
Cell: a = 5.140 Å, b = 5.193 Å, c = 8.743 Å, α = 89.70 °, β = 89.10 °, γ = 75.22 °
Mg ×1 at 0.4616 0.0122 0.6568; neighbours 3 O at 1.96–2.00 Å, 3 F at 1.99–2.07 Å
Mn ×1 at 0.0287 0.0139 0.0084; neighbours 3 O at 1.77–1.93 Å, 2 F at 2.01–2.11 Å, 1 Mn at 2.78 Å
Mn ×1 at 0.0242 0.0131 0.3266; neighbours 4 O at 1.83–1.94 Å, 2 F at 2.14–2.54 Å, 1 Mn at 2.78 Å
Mn ×1 at 0.9799 0.9739 0.6546; neighbours 3 O at 1.81–1.94 Å, 3 F at 1.96–2.23 Å
Mn ×1 at 0.5163 0.5035 0.8379; neighbours 4 O at 1.84–1.96 Å, 1 F at 2.36 Å
Mn ×1 at 0.4864 0.4727 0.1638; neighbours 4 O at 1.92–1.93 Å, 1 F at 2.15 Å
Mn ×1 at 0.5163 0.5098 0.4888; neighbours 4 O at 1.84–1.99 Å, 1 F at 2.18 Å
O ×1 at 0.1531 0.1292 0.5147; neighbours 2 Mn at 1.81–1.94 Å, 1 Mg at 2.00 Å
O ×1 at 0.7140 0.3102 0.9941; neighbours 3 Mn at 1.85–1.93 Å
O ×1 at 0.7051 0.3085 0.3308; neighbours 3 Mn at 1.84–1.94 Å
O ×1 at 0.6694 0.2796 0.6620; neighbours 3 Mn at 1.94–1.97 Å, 1 Mg at 1.96 Å
O ×1 at 0.3163 0.6920 0.9969; neighbours 3 Mn at 1.84–1.93 Å
O ×1 at 0.3065 0.6862 0.3310; neighbours 3 Mn at 1.85–1.93 Å
O ×1 at 0.3086 0.6940 0.6687; neighbours 3 Mn at 1.93–1.99 Å, 1 Mg at 2.00 Å
O ×1 at 0.8809 0.8812 0.1638; neighbours 2 Mn at 1.77–1.83 Å
F ×1 at 0.2281 0.2054 0.1639; neighbours 3 Mn at 2.11–2.15 Å
F ×1 at 0.1986 0.1519 0.8272; neighbours 1 Mg at 2.01 Å, 2 Mn at 2.01–2.23 Å
F ×1 at 0.7385 0.8128 0.5088; neighbours 1 Mg at 1.99 Å, 3 Mn at 2.11–2.54 Å
F ×1 at 0.7674 0.8221 0.8012; neighbours 2 Mn at 1.96–2.36 Å, 1 Mg at 2.07 Å
Volume 225.6 Å³ per formula unit, formation energy -2.268 eV/atom

### MgMn6O8F4
Space group P-1 (No. 2), 19 atoms in the conventional cell
Cell: a = 5.019 Å, b = 5.556 Å, c = 7.432 Å, α = 82.73 °, β = 83.92 °, γ = 81.56 °
Mg ×1 at 0.5000 0.5000 0.0000; neighbours 2 F at 1.91 Å, 4 O at 2.05–2.10 Å
Mn ×2 at 0.4423 0.1170 0.8085; neighbours 5 O at 1.88–2.07 Å
Mn ×1 at 0.5000 0.5000 0.5000; neighbours 4 O at 1.92–1.98 Å, 2 F at 2.16 Å
Mn ×1 at 0.0000 0.0000 0.5000; neighbours 4 O at 1.90–1.94 Å, 2 F at 2.14 Å, 2 Mn at 2.79 Å
Mn ×2 at 0.0052 0.3273 0.1835; neighbours 3 O at 1.81–1.97 Å, 3 F at 1.96–2.18 Å, 1 Mn at 2.79 Å
O ×2 at 0.8701 0.0451 0.2647; neighbours 3 Mn at 1.81–2.07 Å
O ×2 at 0.6479 0.8270 0.9283; neighbours 3 Mn at 1.95–2.01 Å, 1 Mg at 2.05 Å
O ×2 at 0.6599 0.1779 0.5893; neighbours 3 Mn at 1.88–1.94 Å
O ×2 at 0.6633 0.5284 0.2445; neighbours 3 Mn at 1.95–1.98 Å, 1 Mg at 2.10 Å
F ×2 at 0.8220 0.6707 0.5803; neighbours 3 Mn at 2.04–2.16 Å
F ×2 at 0.8571 0.3661 0.9142; neighbours 1 Mg at 1.91 Å, 2 Mn at 1.96–2.18 Å
Volume 202.5 Å³ per formula unit, formation energy -2.322 eV/atom

### MgMn6O7F5
Space group P1 (No. 1), 19 atoms in the conventional cell
Cell: a = 5.068 Å, b = 5.645 Å, c = 7.753 Å, α = 83.21 °, β = 83.60 °, γ = 80.98 °
Mg ×1 at 0.0152 0.9954 0.4888; neighbours 3 F at 1.95–2.05 Å, 3 O at 1.95–2.05 Å
Mn ×1 at 0.5276 0.5018 0.0096; neighbours 4 O at 1.86–2.27 Å, 1 F at 1.95 Å
Mn ×1 at 0.5506 0.8885 0.6858; neighbours 4 O at 2.07–2.18 Å, 1 F at 2.14 Å
Mn ×1 at 0.4917 0.1705 0.3205; neighbours 4 O at 1.90–1.94 Å, 2 F at 2.22–2.29 Å
Mn ×1 at 0.9989 0.3532 0.6818; neighbours 3 O at 1.85–1.98 Å, 3 F at 1.99–2.30 Å
Mn ×1 at 0.9593 0.6384 0.2972; neighbours 3 O at 1.83–1.94 Å, 3 F at 2.06–2.30 Å
Mn ×1 at 0.9700 0.9970 0.9934; neighbours 3 O at 1.85–2.09 Å, 3 F at 1.96–2.36 Å
O ×1 at 0.8624 0.0564 0.7382; neighbours 3 Mn at 1.90–2.09 Å, 1 Mg at 2.05 Å
O ×1 at 0.8243 0.7229 0.0861; neighbours 3 Mn at 1.83–2.27 Å
O ×1 at 0.6969 0.2044 0.1005; neighbours 3 Mn at 1.85–1.90 Å
O ×1 at 0.7023 0.5380 0.7834; neighbours 3 Mn at 1.85–2.09 Å
O ×1 at 0.7028 0.8758 0.4118; neighbours 3 Mn at 1.94–2.18 Å, 1 Mg at 1.99 Å
O ×1 at 0.2985 0.1594 0.5505; neighbours 3 Mn at 1.94–2.09 Å, 1 Mg at 1.95 Å
O ×1 at 0.3025 0.4658 0.2219; neighbours 3 Mn at 1.90–1.92 Å
F ×1 at 0.8188 0.3356 0.4253; neighbours 1 Mg at 2.05 Å, 3 Mn at 2.06–2.30 Å
F ×1 at 0.3017 0.7920 0.9176; neighbours 3 Mn at 1.95–2.14 Å
F ×1 at 0.1225 0.6395 0.5402; neighbours 2 Mn at 1.99–2.14 Å, 1 Mg at 2.00 Å
F ×1 at 0.1842 0.9670 0.2516; neighbours 1 Mg at 1.95 Å, 3 Mn at 2.22–2.36 Å
F ×1 at 0.1836 0.2578 0.9128; neighbours 2 Mn at 1.96–2.09 Å
Volume 216.6 Å³ per formula unit, formation energy -2.362 eV/atom